## Relaxed crystal structures (computed, machine-learned potential, ±0.03 eV per atom)

### BaCaCuBiO6
Space group F-43m (No. 216), 40 atoms in the conventional cell
Cell: a = 8.047 Å
Ba ×4 at 0.7500 0.2500 0.7500; neighbours 12 O at 2.85 Å
Ca ×4 at 0.7500 0.2500 0.2500; neighbours 12 O at 2.85 Å
Cu ×4 at 0.0000 0.0000 0.0000; neighbours 6 O at 1.96 Å
Bi ×4 at 0.5000 0.0000 0.0000; neighbours 6 O at 2.07 Å
O ×24 at 0.7568 0.0000 0.0000; neighbours 1 Cu at 1.96 Å, 1 Bi at 2.07 Å, 2 Ca at 2.85 Å, 2 Ba at 2.85 Å
Volume 130.3 Å³ per formula unit, formation energy −16.91 eV per formula unit

---

### BaCaEuBiO6
Space group P2/c (No. 13), 40 atoms in the conventional cell
Cell: a = 8.368 Å, b = 8.365 Å, c = 11.878 Å, β = 134.46 °
Ba ×2 at 0.0000 0.7314 0.7500; neighbours 10 O at 2.64–3.18 Å
Ba ×2 at 0.0000 0.7702 0.2500; neighbours 10 O at 2.62–3.13 Å
Ca ×2 at 0.5000 0.0000 0.0000; neighbours 6 O at 2.25–2.34 Å
Ca ×2 at 0.0000 0.5000 0.0000; neighbours 6 O at 2.29–2.31 Å
Eu ×2 at 0.5000 0.1836 0.2500; neighbours 8 O at 2.31–3.10 Å
Eu ×2 at 0.5000 0.2763 0.7500; neighbours 6 O at 2.28–2.57 Å
Bi ×2 at 0.5000 0.5000 0.5000; neighbours 6 O at 2.08–2.11 Å
Bi ×2 at 0.0000 0.0000 0.5000; neighbours 6 O at 2.05–2.16 Å
O ×4 at 0.1855 0.9749 0.9476; neighbours 1 Bi at 2.05 Å, 1 Ca at 2.25 Å, 2 Ba at 2.64–2.71 Å, 1 Eu at 3.10 Å
O ×4 at 0.2860 0.5756 0.0241; neighbours 1 Bi at 2.10 Å, 1 Eu at 2.28 Å, 1 Ca at 2.29 Å, 1 Ba at 2.67 Å
O ×4 at 0.4965 0.7351 0.9340; neighbours 1 Bi at 2.11 Å, 1 Eu at 2.31 Å, 1 Ca at 2.34 Å, 2 Ba at 3.05–3.13 Å
O ×4 at 0.1111 0.7649 0.5598; neighbours 1 Bi at 2.08 Å, 1 Ca at 2.31 Å, 1 Eu at 2.36 Å, 2 Ba at 3.00–3.10 Å
O ×4 at 0.3077 0.0573 0.7378; neighbours 1 Bi at 2.16 Å, 1 Ca at 2.34 Å, 2 Eu at 2.37–2.52 Å, 1 Ba at 3.04 Å
O ×4 at 0.2503 0.4342 0.7639; neighbours 1 Bi at 2.08 Å, 1 Ca at 2.31 Å, 1 Eu at 2.57 Å, 2 Ba at 2.62–3.18 Å
Volume 148.3 Å³ per formula unit, formation energy −25.56 eV per formula unit

---

### BaCaEuBiO6
Space group P-1 (No. 2), 20 atoms in the conventional cell
Cell: a = 5.937 Å, b = 5.967 Å, c = 8.507 Å, α = 90.13 °, β = 90.14 °, γ = 90.12 °
Ba ×2 at 0.9914 0.9742 0.7500; neighbours 10 O at 2.65–3.28 Å
Ca ×2 at 0.4950 0.4715 0.7478; neighbours 8 O at 2.38–3.14 Å
Eu ×1 at 0.5000 0.0000 0.0000; neighbours 6 O at 2.24–2.32 Å
Eu ×1 at 0.0000 0.5000 0.5000; neighbours 6 O at 2.23–2.32 Å
Bi ×1 at 0.0000 0.5000 0.0000; neighbours 6 O at 2.06–2.11 Å
Bi ×1 at 0.5000 0.0000 0.5000; neighbours 6 O at 2.06–2.11 Å
O ×2 at 0.1892 0.7891 0.0192; neighbours 1 Bi at 2.06 Å, 1 Eu at 2.24 Å, 2 Ba at 2.65–2.80 Å, 1 Ca at 3.14 Å
O ×2 at 0.3199 0.2939 0.4425; neighbours 1 Bi at 2.11 Å, 1 Eu at 2.32 Å, 2 Ca at 2.41–2.99 Å, 1 Ba at 2.94 Å
O ×2 at 0.2910 0.3165 0.0611; neighbours 1 Bi at 2.11 Å, 1 Eu at 2.32 Å, 2 Ca at 2.42–3.07 Å, 1 Ba at 2.90 Å
O ×2 at 0.2103 0.8095 0.4852; neighbours 1 Bi at 2.06 Å, 1 Eu at 2.23 Å, 2 Ba at 2.67–2.78 Å, 1 Ca at 3.13 Å
O ×2 at 0.4476 0.0713 0.7387; neighbours 1 Bi at 2.10 Å, 1 Eu at 2.28 Å, 1 Ca at 2.41 Å, 2 Ba at 2.77–3.28 Å
O ×2 at 0.0953 0.4842 0.7616; neighbours 1 Bi at 2.11 Å, 1 Eu at 2.30 Å, 1 Ca at 2.38 Å, 2 Ba at 2.99–3.11 Å
Volume 150.7 Å³ per formula unit, formation energy −25.45 eV per formula unit

---

### BaCaEuBiO6
Space group P1 (No. 1), 10 atoms in the conventional cell
Cell: a = 5.876 Å, b = 5.929 Å, c = 5.939 Å, α = 60.81 °, β = 60.38 °, γ = 60.93 °
Ba ×1 at 0.2479 0.2593 0.2414; neighbours 12 O at 2.56–3.44 Å
Ca ×1 at 0.4971 0.5054 0.5033; neighbours 6 O at 2.24–2.37 Å
Eu ×1 at 0.7164 0.7825 0.7828; neighbours 6 O at 2.34–2.50 Å
Bi ×1 at 0.0006 0.0011 0.9996; neighbours 6 O at 2.08–2.12 Å
O ×1 at 0.3146 0.7940 0.1688; neighbours 1 Bi at 2.09 Å, 1 Ca at 2.24 Å, 1 Eu at 2.34 Å, 2 Ba at 2.81–3.18 Å
O ×1 at 0.7165 0.1675 0.8017; neighbours 1 Bi at 2.09 Å, 1 Ca at 2.26 Å, 1 Eu at 2.34 Å, 2 Ba at 2.74–3.28 Å
O ×1 at 0.7692 0.7701 0.3722; neighbours 1 Bi at 2.12 Å, 1 Eu at 2.34 Å, 1 Ca at 2.37 Å, 2 Ba at 3.09–3.15 Å
O ×1 at 0.3026 0.1721 0.6823; neighbours 1 Bi at 2.08 Å, 1 Ca at 2.30 Å, 1 Eu at 2.50 Å, 2 Ba at 2.56–3.44 Å
O ×1 at 0.1396 0.7090 0.8172; neighbours 1 Bi at 2.10 Å, 1 Ca at 2.28 Å, 1 Eu at 2.40 Å, 2 Ba at 2.69–3.43 Å
O ×1 at 0.7955 0.3390 0.1305; neighbours 1 Bi at 2.08 Å, 1 Ca at 2.36 Å, 1 Eu at 2.42 Å, 2 Ba at 2.82–3.18 Å
Volume 148.6 Å³ per formula unit, formation energy −25.36 eV per formula unit

* * *

## Relaxed crystal structure

BaCaBiF7
Space group P2_1/c (No. 14), 40 atoms in the conventional cell
Cell: a = 5.761 Å, b = 10.962 Å, c = 9.707 Å, β = 92.36 °
Ba ×4 at 0.7442 0.3374 0.0211; neighbours 10 F at 2.66–3.40 Å
Ca ×4 at 0.2674 0.3700 0.7266; neighbours 7 F at 2.23–2.36 Å
Bi ×4 at 0.7779 0.5692 0.6403; neighbours 8 F at 2.21–2.76 Å
F ×4 at 0.8513 0.4749 0.4082; neighbours 1 Ca at 2.24 Å, 2 Bi at 2.26–2.53 Å
F ×4 at 0.5691 0.1211 0.0874; neighbours 1 Ca at 2.25 Å, 1 Bi at 2.45 Å, 1 Ba at 2.67 Å
F ×4 at 0.5133 0.7189 0.6868; neighbours 1 Ca at 2.23 Å, 1 Bi at 2.30 Å, 2 Ba at 2.78–3.31 Å
F ×4 at 0.0152 0.5296 0.1603; neighbours 1 Ca at 2.28 Å, 1 Bi at 2.48 Å, 2 Ba at 2.71–2.92 Å
F ×4 at 0.8473 0.7860 0.9898; neighbours 1 Bi at 2.21 Å, 1 Ca at 2.36 Å, 1 Ba at 2.72 Å
F ×4 at 0.9858 0.7107 0.7496; neighbours 1 Bi at 2.21 Å, 1 Ca at 2.29 Å, 2 Ba at 2.71–3.40 Å
F ×4 at 0.4972 0.9950 0.6492; neighbours 1 Ca at 2.24 Å, 2 Ba at 2.66–2.73 Å, 1 Bi at 2.76 Å
Volume 153.1 Å³ per formula unit, formation energy -34.43 eV per formula unit